Relaxed crystal structures (computed, machine-learned potential, ±0.05 eV/atom)

Tb2Co14Ga3
Space group R3m (No. 160), 57 atoms in the conventional cell
Cell: a = 8.372 Å, c = 12.289 Å
Tb ×3 at 0.0000 0.0000 0.3427
Tb ×3 at 0.0000 0.0000 0.6656
Ga ×9 at 0.8341 0.1659 0.5136
Co ×3 at 0.0000 0.0000 0.0930
Co ×3 at 0.0000 0.0000 0.9049
Co ×9 at 0.1640 0.3281 0.8317
Co ×18 at 0.6210 0.6679 0.6656
Co ×9 at 0.1723 0.8277 0.4882
Volume 248.6 Å³ per formula unit, formation energy -0.219 eV/atom

NaTi6O12
Space group Pmn2_1 (No. 31), 38 atoms in the conventional cell
Cell: a = 8.888 Å, b = 9.294 Å, c = 5.238 Å
Na ×2 at 0.0000 0.2218 0.5450
Ti ×4 at 0.6712 0.3923 0.9682
Ti ×2 at 0.0000 0.4040 0.9738
Ti ×4 at 0.3299 0.8938 0.5261
Ti ×2 at 0.0000 0.8809 0.5353
O ×4 at 0.3361 0.0141 0.8398
O ×2 at 0.0000 0.0220 0.8248
O ×4 at 0.1751 0.2802 0.8143
O ×2 at 0.5000 0.2869 0.8217
O ×4 at 0.1678 0.7889 0.6876
O ×2 at 0.5000 0.7867 0.6595
O ×4 at 0.3256 0.5223 0.6831
O ×2 at 0.0000 0.5164 0.6623
Volume 216.3 Å³ per formula unit, formation energy -3.110 eV/atom

La5B4N9
Space group Pbcm (No. 57), 72 atoms in the conventional cell
Cell: a = 9.772 Å, b = 12.557 Å, c = 7.658 Å
La ×8 at 0.8472 0.0860 0.4973
La ×4 at 0.5119 0.2500 0.0000
La ×4 at 0.4957 0.9942 0.7500
La ×4 at 0.8575 0.6776 0.7500
B ×4 at 0.9329 0.5867 0.2500
B ×8 at 0.7263 0.8704 0.5939
B ×4 at 0.2552 0.7420 0.7500
N ×4 at 0.1072 0.7293 0.7500
N ×4 at 0.0294 0.9995 0.7500
N ×8 at 0.3574 0.4142 0.4609
N ×8 at 0.8763 0.6227 0.0820
N ×4 at 0.6591 0.8224 0.7500
N ×4 at 0.6766 0.3472 0.7500
N ×4 at 0.6557 0.1459 0.7500
Volume 234.9 Å³ per formula unit, formation energy -1.464 eV/atom

Y2SeO2
Space group I4/mmm (No. 139), 10 atoms in the conventional cell
Cell: a = 3.797 Å, c = 11.974 Å
Y ×4 at 0.0000 0.0000 0.3435
Se ×2 at 0.0000 0.0000 0.0000
O ×4 at 0.0000 0.5000 0.2500
Volume 86.3 Å³ per formula unit, formation energy -3.451 eV/atom
Same arrangement of atoms: U2TeO2

Relaxed crystal structures (±1.2 kcal/mol per atom)

### ErFe6Ge6
Space group P6/mmm (No. 191), 13 atoms in the conventional cell
Cell: a = 5.088 Å, c = 8.104 Å
Er ×1 at 0.0000 0.0000 0.0000
Fe ×6 at 0.5000 0.5000 0.7497
Ge ×2 at 0.6667 0.3333 0.0000
Ge ×2 at 0.6667 0.3333 0.5000
Ge ×2 at 0.0000 0.0000 0.6539
Volume 181.7 Å³ per formula unit, formation energy -81 kcal/mol

---

### NiUSe3
Space group Pnma (No. 62), 20 atoms in the conventional cell
Cell: a = 7.562 Å, b = 8.836 Å, c = 6.160 Å
U ×4 at 0.3711 0.2500 0.9302
Ni ×4 at 0.0000 0.0000 0.0000
Se ×4 at 0.0344 0.2500 0.1404
Se ×8 at 0.3371 0.5494 0.1705
Volume 102.9 Å³ per formula unit, formation energy -125 kcal/mol

---

### Rb2HgBiF6
Space group Fm-3m (No. 225), 40 atoms in the conventional cell
Cell: a = 9.405 Å
Rb ×8 at 0.7500 0.2500 0.2500
Hg ×4 at 0.0000 0.0000 0.5000
Bi ×4 at 0.0000 0.0000 0.0000
F ×24 at 0.7374 0.0000 0.5000
Volume 208.0 Å³ per formula unit, formation energy -504 kcal/mol

---

### Rb3Mg
Space group I4/mmm (No. 139), 8 atoms in the conventional cell
Cell: a = 6.449 Å, c = 11.871 Å
Rb ×2 at 0.0000 0.0000 0.5000
Rb ×4 at 0.5000 0.0000 0.7500
Mg ×2 at 0.0000 0.0000 0.0000
Volume 246.9 Å³ per formula unit, formation energy 15 kcal/mol

---

### PH3
Space group P1 (No. 1), 16 atoms in the conventional cell
Cell: a = 5.955 Å, b = 6.051 Å, c = 7.289 Å, α = 96.62 °, β = 98.55 °, γ = 110.46 °
P ×1 at 0.0844 0.8616 0.0596
P ×1 at 0.5758 0.2842 0.7091
P ×1 at 0.4019 0.5370 0.7763
P ×1 at 0.9412 0.2829 0.2882
H ×1 at 0.5901 0.6884 0.3148
H ×1 at 0.2282 0.8667 0.2348
H ×1 at 0.1599 0.3730 0.7614
H ×1 at 0.0115 0.9166 0.6062
H ×1 at 0.4849 0.5878 0.3321
H ×1 at 0.2761 0.0536 0.0173
H ×1 at 0.4137 0.1863 0.5310
H ×1 at 0.8977 0.4789 0.3796
H ×1 at 0.4700 0.5681 0.9742
H ×1 at 0.8740 0.3232 0.1045
H ×1 at 0.7067 0.1143 0.2879
H ×1 at 0.8841 0.8773 0.6230
Volume 59.8 Å³ per formula unit, formation energy 15 kcal/mol

---

### SrMgVP2O8
Space group P-1 (No. 2), 26 atoms in the conventional cell
Cell: a = 5.480 Å, b = 6.806 Å, c = 9.260 Å, α = 111.15 °, β = 101.21 °, γ = 97.73 °
Sr ×2 at 0.2575 0.7988 0.0529
Mg ×2 at 0.9961 0.3954 0.6592
V ×2 at 0.6417 0.8568 0.5608
P ×2 at 0.3855 0.4235 0.2365
P ×2 at 0.8439 0.0245 0.3007
O ×2 at 0.8353 0.5465 0.8796
O ×2 at 0.6460 0.4765 0.2046
O ×2 at 0.6674 0.8056 0.7707
O ×2 at 0.9599 0.1219 0.6984
O ×2 at 0.0024 0.7478 0.5742
O ×2 at 0.2544 0.9906 0.8671
O ×2 at 0.3702 0.5845 0.4011
O ×2 at 0.6207 0.9489 0.3618
Volume 154.0 Å³ per formula unit, formation energy -873 kcal/mol